Relaxed crystal structure (calculated, ±1.2 kcal/mol per atom)

KPbN
Space group P3m1 (No. 156), 3 atoms in the conventional cell
Cell: a = 3.539 Å, c = 6.001 Å
K ×1; neighbours 3 N at 2.70 Å
Pb ×1; neighbours 3 N at 2.34 Å
N ×1; neighbours 3 Pb at 2.34 Å, 3 K at 2.70 Å
Volume 65.1 Å³ per formula unit, formation energy 12 kcal/mol
Same arrangement of atoms: TaSeS, TiTeSe